Crystal structures (computed, ±0.7 kcal/mol per atom)

MnS2O8
Space group R3 (No. 146), 99 atoms in the conventional cell
Cell: a = 7.861 Å, c = 21.671 Å
Mn ×3 at 0.3333 0.6667 0.8203; neighbours 6 O at 1.88–1.92 Å
Mn ×3 at 0.6667 0.3333 0.9777; neighbours 6 O at 1.91 Å
Mn ×3 at 0.0000 0.0000 0.8441; neighbours 6 O at 1.85–1.91 Å
S ×9 at 0.0034 0.3014 0.7509; neighbours 4 O at 1.40–1.52 Å
S ×9 at 0.6209 0.9549 0.9182; neighbours 4 O at 1.40–1.52 Å
O ×9 at 0.3176 0.4555 0.9750; neighbours 1 S at 1.40 Å
O ×9 at 0.2130 0.4358 0.7694; neighbours 1 S at 1.50 Å, 1 Mn at 1.92 Å
O ×9 at 0.9098 0.1350 0.7974; neighbours 1 S at 1.52 Å, 1 Mn at 1.85 Å
O ×9 at 0.8904 0.3934 0.7480; neighbours 1 S at 1.40 Å
O ×9 at 0.7752 0.9140 0.8957; neighbours 1 S at 1.48 Å, 1 Mn at 1.91 Å
O ×9 at 0.4658 0.8958 0.8681; neighbours 1 S at 1.52 Å, 1 Mn at 1.88 Å
O ×9 at 0.7101 0.1742 0.9201; neighbours 1 S at 1.50 Å, 1 Mn at 1.91 Å
O ×9 at 0.1945 0.9808 0.6914; neighbours 1 S at 1.50 Å, 1 Mn at 1.91 Å
Volume 128.9 Å³ per formula unit, formation energy -364 kcal/mol

MnTiP2O8
Space group P2_1/m (No. 11), 24 atoms in the conventional cell
Cell: a = 4.889 Å, b = 5.876 Å, c = 9.944 Å, β = 90.50 °
Ti ×2 at 0.0457 0.7500 0.7213; neighbours 6 O at 1.88–2.03 Å
Mn ×2 at 0.5454 0.2500 0.7722; neighbours 6 O at 2.04–2.31 Å
P ×2 at 0.0724 0.2500 0.5901; neighbours 4 O at 1.49–1.56 Å
P ×2 at 0.6281 0.7500 0.8982; neighbours 4 O at 1.48–1.56 Å
O ×2 at 0.8435 0.7500 0.5593; neighbours 1 P at 1.54 Å, 1 Ti at 1.88 Å
O ×2 at 0.7691 0.2500 0.6005; neighbours 1 P at 1.49 Å, 1 Mn at 2.04 Å
O ×2 at 0.3289 0.7500 0.8506; neighbours 1 P at 1.53 Å, 1 Ti at 1.88 Å
O ×2 at 0.3495 0.2500 0.9532; neighbours 1 P at 1.48 Å, 1 Mn at 2.05 Å
O ×4 at 0.2100 0.0431 0.6624; neighbours 1 P at 1.56 Å, 1 Ti at 1.99 Å, 1 Mn at 2.31 Å
O ×4 at 0.7845 0.9476 0.8271; neighbours 1 P at 1.56 Å, 1 Ti at 2.03 Å, 1 Mn at 2.19 Å
Volume 142.8 Å³ per formula unit, formation energy -742 kcal/mol